Relaxed crystal structure (calculated, ±1.2 kcal/mol per atom)

Mo2IrB2
Space group Pnnm (No. 58), 20 atoms in the conventional cell
Cell: a = 7.325 Å, b = 9.349 Å, c = 3.243 Å
B ×4 at 0.6238 0.2618 0.5000; neighbours 1 B at 1.85 Å, 2 Ir at 2.16 Å, 6 Mo at 2.35–2.59 Å
B ×4 at 0.1171 0.0402 0.0000; neighbours 2 B at 1.85–1.87 Å, 6 Mo at 2.32–2.35 Å, 1 Ir at 2.37 Å
Mo ×4 at 0.9271 0.1390 0.5000; neighbours 7 B at 2.33–2.50 Å, 3 Ir at 2.75–2.77 Å, 7 Mo at 2.81–3.24 Å
Mo ×4 at 0.1882 0.6310 0.0000; neighbours 5 B at 2.32–2.59 Å, 5 Ir at 2.80–2.81 Å, 7 Mo at 2.82–3.69 Å
Ir ×4 at 0.1223 0.3906 0.5000; neighbours 3 B at 2.16–2.37 Å, 3 Ir at 2.72–3.24 Å, 8 Mo at 2.75–2.81 Å
Volume 55.5 Å³ per formula unit, formation energy −46 kcal/mol

---

Relaxed crystal structures (±0.05 eV/atom)

### NaIr3B4
Space group Aem2 (No. 39), 64 atoms in the conventional cell
Cell: a = 8.255 Å, b = 9.915 Å, c = 11.352 Å
Na ×4 at 0.0000 0.0000 0.0027; neighbours 2 B at 3.04 Å, 8 Ir at 3.14–3.35 Å, 2 Na at 3.97 Å
Na ×4 at 0.3449 0.2500 0.3944; neighbours 7 Ir at 3.05–3.31 Å, 2 Na at 3.97 Å
B ×8 at 0.6846 0.3427 0.5019; neighbours 3 B at 1.72–1.84 Å, 3 Ir at 2.14–2.18 Å, 1 Na at 3.04 Å
B ×8 at 0.9998 0.8398 0.7519; neighbours 1 B at 1.78 Å, 4 Ir at 2.09–2.16 Å
B ×8 at 0.6638 0.9223 0.1359; neighbours 1 B at 1.72 Å, 4 Ir at 2.04–2.17 Å
B ×8 at 0.3364 0.9221 0.3676; neighbours 1 B at 1.72 Å, 4 Ir at 2.04–2.18 Å
Ir ×4 at 0.8118 0.2500 0.3588; neighbours 6 B at 2.10–2.16 Å, 3 Ir at 2.77–3.24 Å, 2 Na at 3.35 Å
Ir ×4 at 0.1876 0.7500 0.6446; neighbours 6 B at 2.11–2.16 Å, 3 Ir at 2.77–3.24 Å, 3 Na at 3.12–3.34 Å
Ir ×4 at 0.5000 0.0000 0.7519; neighbours 4 B at 2.04 Å, 4 Ir at 2.76–2.84 Å, 2 Na at 3.22 Å
Ir ×4 at 0.5000 0.0000 0.0023; neighbours 6 B at 2.17 Å, 2 Ir at 2.83 Å, 2 Na at 3.05 Å
Ir ×8 at 0.1652 0.9997 0.7519; neighbours 4 B at 2.08–2.09 Å, 4 Ir at 2.73–2.77 Å, 3 Na at 3.14–3.31 Å
Volume 116.2 Å³ per formula unit, formation energy -0.101 eV/atom

---

### NdIr3B2
Space group P6/mmm (No. 191), 6 atoms in the conventional cell
Cell: a = 5.491 Å, c = 3.093 Å
Nd ×1 at 0.0000 0.0000 0.5000; neighbours 2 Nd at 3.09 Å, 12 Ir at 3.15 Å, 6 B at 3.17 Å
B ×2 at 0.6667 0.3333 0.5000; neighbours 6 Ir at 2.21 Å, 3 Nd at 3.17 Å
Ir ×3 at 0.0000 0.5000 0.0000; neighbours 4 B at 2.21 Å, 6 Ir at 2.75–3.09 Å, 4 Nd at 3.15 Å
Volume 80.8 Å³ per formula unit, formation energy -0.639 eV/atom